Lowest-energy products of mixtures of solids, 0 K (computed)

ErF3 + TcF4: no products of lower energy found
ReO2 + Cu: no products of lower energy found
EuF2 + Tm: no products of lower energy found
3 HgS + 2 Ce -> 3 Hg + Ce2S3   -10.81 ± 0.3 eV

---

Crystal structures (±0.03 eV per atom)

Na5Er4Si4O16F
Space group I-4 (No. 82), 60 atoms in the conventional cell
Cell: a = 11.477 Å, c = 5.363 Å
Na ×8 at 0.8949 0.5892 0.0098; neighbours 7 O at 2.31–2.84 Å
Na ×2 at 0.0000 0.0000 0.0000; neighbours 8 O at 2.52–2.78 Å, 2 F at 2.68 Å
Er ×8 at 0.3178 0.6152 0.0251; neighbours 7 O at 2.24–2.48 Å, 1 F at 2.48 Å
Si ×8 at 0.1040 0.7532 0.9886; neighbours 4 O at 1.62–1.63 Å
O ×8 at 0.1101 0.6124 0.0176; neighbours 1 Si at 1.62 Å, 4 Na at 2.31–2.84 Å, 1 Er at 2.38 Å
O ×8 at 0.0491 0.8152 0.2330; neighbours 1 Si at 1.62 Å, 2 Er at 2.29–2.33 Å, 2 Na at 2.52–2.82 Å
O ×8 at 0.0334 0.7933 0.7405; neighbours 1 Si at 1.62 Å, 2 Er at 2.24–2.31 Å, 2 Na at 2.62–2.78 Å
O ×8 at 0.7369 0.2964 0.4296; neighbours 1 Si at 1.63 Å, 1 Na at 2.32 Å, 2 Er at 2.33–2.48 Å
F ×2 at 0.0000 0.0000 0.5000; neighbours 4 Er at 2.48 Å, 2 Na at 2.68 Å
Volume 353.2 Å³ per formula unit, formation energy -99.21 eV per formula unit

Er3O2F5
Space group Pnma (No. 62), 40 atoms in the conventional cell
Cell: a = 5.588 Å, b = 16.963 Å, c = 5.333 Å
Er ×8 at 0.3250 0.4027 0.5379; neighbours 2 O at 2.18 Å, 6 F at 2.20–2.78 Å
Er ×4 at 0.2606 0.2500 0.9582; neighbours 4 O at 2.24–2.31 Å, 4 F at 2.26–2.45 Å
O ×8 at 0.4633 0.6684 0.2031; neighbours 4 Er at 2.18–2.31 Å
F ×4 at 0.3858 0.2500 0.3621; neighbours 4 Er at 2.26–2.78 Å
F ×8 at 0.1140 0.4865 0.7848; neighbours 3 Er at 2.27–2.35 Å
F ×8 at 0.1637 0.3737 0.1724; neighbours 3 Er at 2.20–2.45 Å
Volume 126.4 Å³ per formula unit, formation energy -43.02 eV per formula unit